# Relaxed crystal structures (computed, machine-learned potential, ±5 kJ/mol per atom)

### CaC2
Space group I4/mmm (No. 139), 6 atoms in the conventional cell
Cell: a = 3.853 Å, c = 6.394 Å
Ca ×2 at 0.0000 0.0000 0.0000; neighbours 10 C at 2.57–2.80 Å, 12 Ca at 3.85–4.20 Å
C ×4 at 0.0000 0.0000 0.5982; neighbours 1 C at 1.26 Å, 5 Ca at 2.57–2.80 Å
Volume 47.5 Å³ per formula unit, formation energy -52 kJ/mol
Same arrangement of atoms: NdC2, PuC2, DyC2, EuC2

---

### CaC2
Space group P-3m1 (No. 164), 3 atoms in the conventional cell
Cell: a = 2.846 Å, c = 4.137 Å
Ca ×1 at 0.0000 0.0000 0.5000; neighbours 12 C at 2.48–2.81 Å, 8 Ca at 2.85–4.14 Å
C ×2 at 0.6667 0.3333 0.0519; neighbours 3 C at 1.70 Å, 6 Ca at 2.48–2.81 Å
Volume 29.0 Å³ per formula unit, formation energy 214 kJ/mol

---

### CaC2
Space group R-3m (No. 166), 9 atoms in the conventional cell
Cell: a = 3.850 Å, c = 11.789 Å
Ca ×3 at 0.0000 0.0000 0.0000; neighbours 6 C at 2.60 Å, 6 Ca at 3.85 Å
C ×6 at 0.6667 0.3333 0.8864; neighbours 1 C at 1.25 Å, 3 Ca at 2.60 Å
Volume 50.5 Å³ per formula unit, formation energy -36 kJ/mol